# Crystal structures (calculated, ±1.2 kcal/mol per atom)

YbF3
Space group Fm-3m (No. 225), 16 atoms in the conventional cell
Cell: a = 5.436 Å
Yb ×4 at 0.5000 0.0000 0.5000; neighbours 14 F at 2.35–2.72 Å
F ×8 at 0.7500 0.2500 0.7500; neighbours 4 Yb at 2.35 Å
F ×4 at 0.0000 0.5000 0.0000; neighbours 6 Yb at 2.72 Å
Volume 40.2 Å³ per formula unit, formation energy -359 kcal/mol
Same arrangement of atoms: CeH3, LaF3, YbH3

Tl2FeC5N6O
Space group Cc (No. 9), 60 atoms in the conventional cell
Cell: a = 13.154 Å, b = 12.508 Å, c = 6.654 Å, β = 113.55 °
Tl ×4 at 0.5108 0.5331 0.0030; neighbours 4 N at 2.64–3.10 Å
Tl ×4 at 0.3686 0.1157 0.4692; neighbours 3 N at 2.70–2.93 Å
Fe ×4 at 0.6525 0.2010 0.2070; neighbours 1 N at 1.67 Å, 5 C at 1.92–1.94 Å
C ×4 at 0.2241 0.8346 0.3330; neighbours 1 N at 1.17 Å, 1 Fe at 1.94 Å
C ×4 at 0.5176 0.2642 0.1985; neighbours 1 N at 1.17 Å, 1 Fe at 1.92 Å
C ×4 at 0.7789 0.1447 0.1638; neighbours 1 N at 1.16 Å, 1 Fe at 1.93 Å
C ×4 at 0.5630 0.0885 0.0245; neighbours 1 N at 1.17 Å, 1 Fe at 1.92 Å
C ×4 at 0.6218 0.2676 0.9287; neighbours 1 N at 1.16 Å, 1 Fe at 1.92 Å
N ×4 at 0.8506 0.8923 0.6257; neighbours 1 C at 1.16 Å, 2 Tl at 2.71–3.10 Å
N ×4 at 0.6077 0.3035 0.7582; neighbours 1 C at 1.16 Å, 1 Tl at 2.64 Å
N ×4 at 0.4385 0.6944 0.7011; neighbours 1 C at 1.17 Å, 1 Tl at 2.74 Å
N ×4 at 0.6869 0.8565 0.9518; neighbours 1 O at 1.12 Å, 1 Fe at 1.67 Å
N ×4 at 0.2584 0.9182 0.4072; neighbours 1 C at 1.17 Å, 1 Tl at 2.81 Å
N ×4 at 0.5058 0.0262 0.9005; neighbours 1 C at 1.17 Å, 2 Tl at 2.70–2.93 Å
O ×4 at 0.7139 0.1082 0.6206; neighbours 1 N at 1.12 Å
Volume 250.9 Å³ per formula unit, formation energy 98 kcal/mol

Bi5P3O12F
Space group P1 (No. 1), 42 atoms in the conventional cell
Cell: a = 6.901 Å, b = 9.618 Å, c = 10.590 Å, α = 110.57 °, β = 91.63 °, γ = 93.08 °
Bi ×1 at 0.4649 0.7186 0.4189; neighbours 2 O at 2.26–2.82 Å
Bi ×1 at 0.0824 0.3618 0.5379; neighbours 3 O at 2.36–2.80 Å
Bi ×1 at 0.8627 0.6246 0.3510; neighbours 3 O at 2.33–2.74 Å
Bi ×1 at 0.5115 0.4377 0.6492; neighbours 1 O at 2.26 Å
Bi ×1 at 0.5659 0.9429 0.2689; neighbours 1 F at 2.17 Å, 6 O at 2.31–2.83 Å
Bi ×1 at 0.5459 0.7854 0.7875; neighbours 5 O at 2.32–2.62 Å
Bi ×1 at 0.0599 0.0624 0.7390; neighbours 1 F at 2.04 Å, 5 O at 2.22–2.65 Å
Bi ×1 at 0.5725 0.2578 0.0028; neighbours 6 O at 2.08–2.76 Å
Bi ×1 at 0.0968 0.2132 0.2338; neighbours 5 O at 2.34–2.68 Å
Bi ×1 at 0.0729 0.7276 0.9961; neighbours 6 O at 2.07–2.70 Å
P ×1 at 0.6112 0.2959 0.3167; neighbours 4 O at 1.53–1.55 Å
P ×1 at 0.5687 0.6147 0.9990; neighbours 4 O at 1.51–1.55 Å
P ×1 at 0.0347 0.7106 0.6895; neighbours 4 O at 1.52–1.56 Å
P ×1 at 0.5668 0.0687 0.6693; neighbours 4 O at 1.50–1.57 Å
P ×1 at 0.0702 0.3718 0.0054; neighbours 4 O at 1.53–1.56 Å
P ×1 at 0.0671 0.9197 0.3261; neighbours 4 O at 1.53 Å
O ×1 at 0.5583 0.6797 0.1512; neighbours 1 P at 1.51 Å, 2 Bi at 2.39–2.82 Å
O ×1 at 0.5440 0.8946 0.6235; neighbours 1 P at 1.57 Å, 2 Bi at 2.26–2.32 Å
O ×1 at 0.0782 0.3055 0.8520; neighbours 1 P at 1.53 Å, 1 Bi at 2.22 Å
O ×1 at 0.5971 0.3911 0.2256; neighbours 1 P at 1.55 Å, 2 Bi at 2.25–2.74 Å
O ×1 at 0.0861 0.0895 0.3935; neighbours 1 P at 1.53 Å, 2 Bi at 2.39–2.53 Å
O ×1 at 0.0385 0.6079 0.7728; neighbours 1 P at 1.54 Å, 2 Bi at 2.24–2.80 Å
O ×1 at 0.7658 0.1827 0.2659; neighbours 1 P at 1.54 Å, 2 Bi at 2.34–2.63 Å
O ×1 at 0.7376 0.6889 0.9473; neighbours 1 P at 1.55 Å, 2 Bi at 2.34–2.57 Å
O ×1 at 0.2189 0.8135 0.7171; neighbours 1 P at 1.52 Å, 2 Bi at 2.41–2.63 Å
O ×1 at 0.7349 0.1194 0.7804; neighbours 1 P at 1.56 Å, 2 Bi at 2.35–2.59 Å
O ×1 at 0.2533 0.3465 0.0778; neighbours 1 P at 1.53 Å, 2 Bi at 2.46–2.64 Å
O ×1 at 0.2398 0.8664 0.2359; neighbours 1 P at 1.54 Å, 2 Bi at 2.31–2.62 Å
O ×1 at 0.8906 0.8646 0.2246; neighbours 1 P at 1.54 Å, 2 Bi at 2.41–2.70 Å
O ×1 at 0.8648 0.8105 0.7196; neighbours 1 P at 1.52 Å, 2 Bi at 2.36–2.65 Å
O ×1 at 0.3884 0.1339 0.7501; neighbours 1 P at 1.55 Å, 2 Bi at 2.32–2.76 Å
O ×1 at 0.8971 0.3041 0.0591; neighbours 1 P at 1.55 Å, 2 Bi at 2.28–2.68 Å
O ×1 at 0.4215 0.2046 0.3114; neighbours 1 P at 1.53 Å, 2 Bi at 2.38–2.65 Å
O ×1 at 0.3820 0.6348 0.9244; neighbours 1 P at 1.55 Å, 2 Bi at 2.40–2.62 Å
O ×1 at 0.6701 0.4076 0.4589; neighbours 1 P at 1.54 Å, 1 Bi at 2.26 Å
O ×1 at 0.6007 0.4460 0.9492; neighbours 1 P at 1.55 Å, 1 Bi at 2.08 Å
O ×1 at 0.0179 0.6015 0.5404; neighbours 1 P at 1.56 Å, 2 Bi at 2.33–2.36 Å
O ×1 at 0.5993 0.1124 0.5484; neighbours 1 P at 1.50 Å, 1 Bi at 2.83 Å
O ×1 at 0.0414 0.5414 0.0513; neighbours 1 P at 1.56 Å, 1 Bi at 2.07 Å
O ×1 at 0.0500 0.8495 0.4358; neighbours 1 P at 1.54 Å, 1 Bi at 2.33 Å
F ×1 at 0.4974 0.9448 0.0680; neighbours 1 Bi at 2.17 Å
F ×1 at 0.0935 0.0451 0.9251; neighbours 1 Bi at 2.04 Å
Volume 328.2 Å³ per formula unit, formation energy -882 kcal/mol

N2O
Space group Pa-3 (No. 205), 12 atoms in the conventional cell
Cell: a = 5.606 Å
N ×8 at 0.1227 0.3773 0.6227; neighbours 1 O at 1.19 Å
O ×4 at 0.0000 0.5000 0.5000; neighbours 2 N at 1.19 Å
Volume 44.1 Å³ per formula unit, formation energy 122 kcal/mol

NaCl3
Space group Pnma (No. 62), 16 atoms in the conventional cell
Cell: a = 8.674 Å, b = 5.365 Å, c = 7.937 Å
Na ×4 at 0.8300 0.7500 0.5723; neighbours 9 Cl at 2.74–3.31 Å
Cl ×4 at 0.6405 0.7500 0.8677; neighbours 4 Na at 2.74–3.15 Å
Cl ×4 at 0.5892 0.7500 0.2941; neighbours 1 Cl at 2.03 Å, 3 Na at 3.04–3.28 Å
Cl ×4 at 0.8941 0.7500 0.0637; neighbours 1 Cl at 2.03 Å, 2 Na at 3.31 Å
Volume 92.3 Å³ per formula unit, formation energy -95 kcal/mol

CsMg6SiO8
Space group P1 (No. 1), 16 atoms in the conventional cell
Cell: a = 5.514 Å, b = 5.922 Å, c = 6.929 Å, α = 89.79 °, β = 89.19 °, γ = 85.79 °
Cs ×1 at 0.1396 0.8859 0.4806; neighbours 11 O at 2.72–3.92 Å, 1 Si at 3.29 Å
Mg ×1 at 0.4038 0.5768 0.0057; neighbours 4 O at 1.94–2.26 Å
Mg ×1 at 0.3996 0.4128 0.5161; neighbours 4 O at 1.91–2.07 Å
Mg ×1 at 0.5889 0.1158 0.2299; neighbours 4 O at 1.99–2.20 Å
Mg ×1 at 0.6086 0.9061 0.7550; neighbours 4 O at 1.98–2.14 Å
Mg ×1 at 0.9114 0.4531 0.2397; neighbours 4 O at 1.94–2.02 Å
Mg ×1 at 0.8312 0.3303 0.6880; neighbours 4 O at 1.91–2.21 Å
Si ×1 at 0.0741 0.9556 0.0128; neighbours 4 O at 1.62–1.69 Å, 1 Cs at 3.29 Å
O ×1 at 0.9424 0.1235 0.1721; neighbours 1 Si at 1.62 Å, 2 Mg at 1.99 Å, 1 Cs at 2.75 Å
O ×1 at 0.9252 0.0265 0.8190; neighbours 1 Si at 1.62 Å, 2 Mg at 1.99–2.05 Å, 1 Cs at 2.72 Å
O ×1 at 0.5452 0.4532 0.2426; neighbours 4 Mg at 1.94–2.07 Å, 1 Cs at 3.66 Å
O ×1 at 0.5557 0.5757 0.7379; neighbours 4 Mg at 2.00–2.05 Å, 1 Cs at 3.36 Å
O ×1 at 0.3802 0.9595 0.0049; neighbours 1 Si at 1.69 Å, 3 Mg at 2.14–2.26 Å, 2 Cs at 3.57–3.92 Å
O ×1 at 0.5890 0.1161 0.5310; neighbours 4 Mg at 1.98–2.21 Å, 2 Cs at 2.94–3.25 Å
O ×1 at 0.0510 0.6875 0.0704; neighbours 1 Si at 1.65 Å, 2 Mg at 2.00–2.05 Å, 1 Cs at 3.14 Å
O ×1 at 0.0539 0.4215 0.4943; neighbours 3 Mg at 1.91–1.94 Å, 2 Cs at 2.83–3.17 Å
Volume 225.6 Å³ per formula unit, formation energy -973 kcal/mol

MoWTeSeS2
Space group P3m1 (No. 156), 12 atoms in the conventional cell
Cell: a = 3.264 Å, c = 35.146 Å
Te ×1 at 0.0000 0.0000 0.3384; neighbours 3 Mo at 2.68 Å, 6 Te at 3.26 Å
Te ×1 at 0.0000 0.0000 0.2302; neighbours 3 Mo at 2.68 Å, 6 Te at 3.26 Å
Mo ×1 at 0.0000 0.0000 0.4729; neighbours 6 S at 2.43 Å
Mo ×1 at 0.3333 0.6667 0.2843; neighbours 6 Te at 2.68 Å, 6 Mo at 3.26 Å
W ×1 at 0.0000 0.0000 0.0945; neighbours 6 S at 2.43 Å
W ×1 at 0.3333 0.6667 0.6513; neighbours 6 Se at 2.52 Å
Se ×1 at 0.0000 0.0000 0.6989; neighbours 3 W at 2.52 Å
Se ×1 at 0.0000 0.0000 0.6036; neighbours 3 W at 2.52 Å
S ×1 at 0.3333 0.6667 0.0510; neighbours 3 W at 2.43 Å
S ×1 at 0.3333 0.6667 0.4294; neighbours 3 Mo at 2.43 Å
S ×1 at 0.3333 0.6667 0.1382; neighbours 3 W at 2.43 Å
S ×1 at 0.3333 0.6667 0.5163; neighbours 3 Mo at 2.43 Å
Volume 162.2 Å³ per formula unit, formation energy -88 kcal/mol

Mg14HfMo
Space group Amm2 (No. 38), 32 atoms in the conventional cell
Cell: a = 10.141 Å, b = 6.066 Å, c = 11.140 Å
Hf ×2 at 0.5000 0.0000 0.6744; neighbours 2 Mo at 3.03 Å, 10 Mg at 3.06–3.19 Å
Mg ×2 at 0.0000 0.5000 0.6692; neighbours 12 Mg at 3.03–3.18 Å
Mg ×2 at 0.0000 0.0000 0.6663; neighbours 12 Mg at 3.03–3.20 Å
Mg ×4 at 0.5000 0.7461 0.4239; neighbours 8 Mg at 2.99–3.15 Å, 2 Mo at 3.14–3.20 Å, 2 Hf at 3.16–3.19 Å
Mg ×4 at 0.0000 0.7519 0.4188; neighbours 12 Mg at 3.01–3.26 Å
Mg ×8 at 0.2598 0.7451 0.5833; neighbours 10 Mg at 2.97–3.29 Å, 1 Mo at 3.02 Å, 1 Hf at 3.06 Å
Mg ×4 at 0.2648 0.0000 0.3228; neighbours 1 Mo at 2.92 Å, 11 Mg at 3.04–3.29 Å
Mg ×4 at 0.2479 0.5000 0.3269; neighbours 11 Mg at 3.04–3.22 Å, 1 Hf at 3.07 Å
Mo ×2 at 0.5000 0.5000 0.6720; neighbours 10 Mg at 2.92–3.20 Å, 2 Hf at 3.03 Å
Volume 342.7 Å³ per formula unit, formation energy 46 kcal/mol